Crystal structures (calculated, ±0.05 eV per atom)

LiZn2B5H20
Space group P2_1/c (No. 14), 112 atoms in the conventional cell
Cell: a = 8.953 Å, b = 15.525 Å, c = 8.551 Å, β = 111.06 °
Li ×4; neighbours 8 H at 2.02–2.11 Å, 4 B at 2.38–2.42 Å
Zn ×4; neighbours 6 H at 1.81–1.97 Å, 3 B at 2.16–2.25 Å
Zn ×4; neighbours 6 H at 1.79–1.97 Å, 3 B at 2.17–2.25 Å
B ×4; neighbours 4 H at 1.20–1.25 Å, 1 Zn at 2.18 Å, 1 Li at 2.41 Å
B ×4; neighbours 4 H at 1.20–1.25 Å, 1 Zn at 2.16 Å, 1 Li at 2.38 Å
B ×4; neighbours 4 H at 1.22 Å, 2 Zn at 2.25 Å
B ×4; neighbours 4 H at 1.20–1.25 Å, 1 Zn at 2.17 Å, 1 Li at 2.42 Å
B ×4; neighbours 4 H at 1.20–1.26 Å, 1 Zn at 2.18 Å, 1 Li at 2.42 Å
H ×4; neighbours 1 B at 1.25 Å, 1 Zn at 1.85 Å
H ×4; neighbours 1 B at 1.20 Å, 1 Li at 2.11 Å
H ×4; neighbours 1 B at 1.25 Å, 1 Zn at 1.82 Å
H ×4; neighbours 1 B at 1.21 Å, 1 Li at 2.03 Å
H ×4; neighbours 1 B at 1.25 Å, 1 Zn at 1.81 Å
H ×4; neighbours 1 B at 1.25 Å, 1 Zn at 1.82 Å
H ×4; neighbours 1 B at 1.20 Å, 1 Li at 2.05 Å
H ×4; neighbours 1 B at 1.20 Å, 1 Li at 2.02 Å
H ×4; neighbours 1 B at 1.23 Å, 1 Zn at 1.90 Å
H ×4; neighbours 1 B at 1.22 Å, 1 Zn at 1.97 Å
H ×4; neighbours 1 B at 1.23 Å, 1 Zn at 1.88 Å
H ×4; neighbours 1 B at 1.23 Å, 1 Zn at 1.97 Å
H ×4; neighbours 1 B at 1.25 Å, 1 Zn at 1.82 Å
H ×4; neighbours 1 B at 1.26 Å, 1 Zn at 1.79 Å
H ×4; neighbours 1 B at 1.25 Å, 1 Zn at 1.83 Å
H ×4; neighbours 1 B at 1.25 Å, 1 Zn at 1.86 Å
H ×4; neighbours 1 B at 1.20 Å, 1 Li at 2.10 Å
H ×4; neighbours 1 B at 1.20 Å, 1 Li at 2.11 Å
H ×4; neighbours 1 B at 1.21 Å, 1 Li at 2.05 Å
H ×4; neighbours 1 B at 1.21 Å, 1 Li at 2.05 Å
Volume 277.3 Å³ per formula unit, formation energy -3.47 eV per formula unit

LuB3H12
Space group Pa-3 (No. 205), 128 atoms in the conventional cell
Cell: a = 10.535 Å
Lu ×8; neighbours 12 H at 2.20–2.28 Å, 6 B at 2.66–2.69 Å
B ×24; neighbours 4 H at 1.22 Å, 2 Lu at 2.66–2.69 Å
H ×24; neighbours 1 B at 1.22 Å, 1 Lu at 2.20 Å
H ×24; neighbours 1 B at 1.22 Å, 1 Lu at 2.27 Å
H ×24; neighbours 1 B at 1.22 Å, 1 Lu at 2.28 Å
H ×24; neighbours 1 B at 1.22 Å, 1 Lu at 2.25 Å
Volume 146.1 Å³ per formula unit, formation energy -4.79 eV per formula unit
Same arrangement of atoms: YB3H12, CeB3H12, LaB3H12

LuBH4
Space group Imm2 (No. 44), 36 atoms in the conventional cell
Cell: a = 3.872 Å, b = 11.902 Å, c = 5.591 Å
Lu ×2; neighbours 12 H at 2.12–2.44 Å, 6 B at 2.76–2.85 Å
Lu ×4; neighbours 12 H at 2.09–2.64 Å, 6 B at 2.65–2.86 Å
B ×2; neighbours 4 H at 1.26–1.34 Å, 6 Lu at 2.65–2.83 Å
B ×4; neighbours 4 H at 1.25 Å, 6 Lu at 2.77–2.86 Å
H ×4; neighbours 1 B at 1.26 Å, 3 Lu at 2.30–2.39 Å
H ×4; neighbours 1 B at 1.34 Å, 3 Lu at 2.09–2.12 Å
H ×8; neighbours 1 B at 1.25 Å, 3 Lu at 2.25–2.50 Å
H ×4; neighbours 1 B at 1.25 Å, 3 Lu at 2.22–2.44 Å
H ×4; neighbours 1 B at 1.25 Å, 3 Lu at 2.25–2.64 Å
Volume 42.9 Å³ per formula unit, formation energy -0.63 eV per formula unit

LuB3H12
Space group Fm-3c (No. 226), 128 atoms in the conventional cell
Cell: a = 10.702 Å
Lu ×8; neighbours 12 H at 2.25 Å, 6 B at 2.68 Å
B ×24; neighbours 4 H at 1.22 Å, 2 Lu at 2.68 Å
H ×96; neighbours 1 B at 1.22 Å, 1 Lu at 2.25 Å
Volume 153.2 Å³ per formula unit, formation energy -4.80 eV per formula unit